Crystal structure (calculated, ±0.05 eV per atom)

### NaBaAu2
Space group R-3m (No. 166), 12 atoms in the conventional cell
Cell: a = 4.913 Å, c = 15.590 Å
Ba ×3 at 0.3333 0.6667 0.6667; neighbours 8 Au at 3.32–3.40 Å, 6 Na at 3.85 Å, 6 Ba at 4.91 Å
Na ×3 at 0.6667 0.3333 0.8333; neighbours 6 Au at 2.93 Å, 6 Ba at 3.85 Å
Au ×6 at 0.0000 0.0000 0.7870; neighbours 3 Na at 2.93 Å, 3 Au at 3.18 Å, 4 Ba at 3.32–3.40 Å
Volume 108.7 Å³ per formula unit, formation energy -1.77 eV per formula unit

* * *

Crystal structure (±0.05 eV/atom)

### AuBi3
Space group Pm-3m (No. 221), 4 atoms in the conventional cell
Cell: a = 4.755 Å
Bi ×3 at 0.5000 0.0000 0.0000; neighbours 4 Au at 3.36 Å, 8 Bi at 3.36 Å
Au ×1 at 0.5000 0.5000 0.5000; neighbours 12 Bi at 3.36 Å
Volume 107.5 Å³ per formula unit, formation energy 0.254 eV/atom
Same arrangement of atoms: BeCr3, Rb3Na, K3Ca, Pt3As

* * *

E5Au2Bi, E = Tb, Dy, Ho and Er, space group I4/mcm (No. 140) (±0.05 eV per atom)

compound: Tb5Au2Bi, Dy5Au2Bi, Ho5Au2Bi, Er5Au2Bi
a (Å): 7.962, 7.934, 7.934, 7.918
c (Å): 13.309, 13.216, 13.071, 12.997
E–Au distance (Å): 3.01, 2.99, 2.97, 2.96
formation energy (eV per formula unit): -6.03, -6.06, -6.08, -6.06

* * *

TAuBi2, T = La, Ce, Pr and Sm, space group P4/nmm (No. 129) (±0.05 eV/atom)

| compound | a (Å) | c (Å) | volume per formula unit (Å³) | shortest distance from T (Å) | formation energy (eV/atom) |
| --- | --- | --- | --- | --- | --- |
| LaAuBi2 | 4.627 | 10.069 | 107.8 | 3.33 | −0.725 |
| CeAuBi2 | 4.601 | 9.964 | 105.4 | 3.30 | −0.711 |
| PrAuBi2 | 4.579 | 9.939 | 104.2 | 3.28 | −0.705 |
| SmAuBi2 | 4.573 | 9.778 | 102.2 | 3.26 | −0.661 |